Relaxed crystal structure (calculated, from a machine-learned potential, ±0.05 eV per atom)

Na3P
Space group P6_3/mmc (No. 194), 8 atoms in the conventional cell
Cell: a = 4.916 Å, c = 8.760 Å
Na ×2 at 0.0000 0.0000 0.2500
Na ×4 at 0.3333 0.6667 0.5800
P ×2 at 0.3333 0.6667 0.2500
Volume 91.7 Å³ per formula unit, formation energy −1.75 eV per formula unit